Crystal structure (calculated, ±3 kJ/mol per atom)

### La2Bi2Ti3O12
Space group I4/mmm (No. 139), 38 atoms in the conventional cell
Cell: a = 3.813 Å, c = 32.473 Å
La ×4 at 0.0000 0.0000 0.4340; neighbours 12 O at 2.52–2.87 Å
Ti ×4 at 0.0000 0.0000 0.1296; neighbours 6 O at 1.76–2.29 Å
Ti ×2 at 0.5000 0.5000 0.5000; neighbours 6 O at 1.91 Å
Bi ×4 at 0.0000 0.0000 0.2885; neighbours 8 O at 2.28–2.84 Å
O ×8 at 0.0000 0.5000 0.1167; neighbours 2 Ti at 1.95 Å, 2 La at 2.52 Å
O ×4 at 0.0000 0.5000 0.2500; neighbours 4 Bi at 2.28 Å
O ×4 at 0.0000 0.0000 0.1839; neighbours 1 Ti at 1.76 Å, 4 Bi at 2.84 Å
O ×4 at 0.0000 0.0000 0.0591; neighbours 2 Ti at 1.92–2.29 Å, 4 La at 2.71 Å
O ×4 at 0.0000 0.5000 0.0000; neighbours 2 Ti at 1.91 Å, 4 La at 2.87 Å
Volume 236.0 Å³ per formula unit, formation energy −5423 kJ/mol